Crystal structures (computed, ±0.7 kcal/mol per atom)

### Na3CoBSO7
Space group P2_1/m (No. 11), 26 atoms in the conventional cell
Cell: a = 5.194 Å, b = 6.692 Å, c = 8.862 Å, β = 91.12 °
Na ×2 at 0.2500 0.2500 0.0628; neighbours 6 O at 2.29–2.84 Å
Na ×4 at 0.7600 0.9924 0.2402; neighbours 7 O at 2.21–3.00 Å
Co ×2 at 0.2346 0.7500 0.3367; neighbours 6 O at 2.00–2.18 Å
B ×2 at 0.2695 0.7500 0.0652; neighbours 3 O at 1.35–1.40 Å
S ×2 at 0.2835 0.2500 0.4187; neighbours 4 O at 1.47 Å
O ×2 at 0.7054 0.2500 0.0861; neighbours 1 B at 1.35 Å, 4 Na at 2.21–2.84 Å
O ×2 at 0.0344 0.7500 0.1372; neighbours 1 B at 1.39 Å, 1 Co at 2.03 Å, 3 Na at 2.29–2.36 Å
O ×2 at 0.4800 0.7500 0.1658; neighbours 1 B at 1.40 Å, 1 Co at 2.00 Å, 3 Na at 2.27–2.49 Å
O ×2 at 0.5647 0.2500 0.4520; neighbours 1 S at 1.48 Å, 1 Co at 2.13 Å, 2 Na at 2.76 Å
O ×2 at 0.8558 0.7500 0.4384; neighbours 1 S at 1.47 Å, 1 Co at 2.18 Å, 2 Na at 2.44 Å
O ×4 at 0.2146 0.0733 0.3276; neighbours 1 S at 1.47 Å, 1 Co at 2.17 Å, 3 Na at 2.53–3.00 Å
Volume 154.0 Å³ per formula unit, formation energy -603 kcal/mol

### Na6Co2B4SO16
Space group Fddd (No. 70), 232 atoms in the conventional cell, origin choice 2
Cell: a = 13.551 Å, b = 13.600 Å, c = 13.628 Å
Na ×16 at 0.4067 0.1250 0.6250; neighbours 6 O at 2.29–2.44 Å
Na ×16 at 0.1250 0.1250 0.3428; neighbours 6 O at 2.30–2.44 Å
Na ×16 at 0.6250 0.8429 0.1250; neighbours 6 O at 2.29–2.44 Å
Co ×16 at 0.2500 0.2500 0.5000; neighbours 6 O at 1.87–1.89 Å
B ×32 at 0.2096 0.0404 0.5410; neighbours 3 O at 1.37 Å
S ×8 at 0.3750 0.8750 0.3750; neighbours 4 O at 1.48 Å
O ×32 at 0.4380 0.8123 0.3124; neighbours 1 S at 1.48 Å, 3 Na at 2.43 Å
O ×32 at 0.2743 0.1154 0.5213; neighbours 1 B at 1.37 Å, 1 Co at 1.88 Å, 2 Na at 2.29–2.44 Å
O ×32 at 0.1340 0.0214 0.4760; neighbours 1 B at 1.38 Å, 1 Co at 1.87 Å, 2 Na at 2.30–2.44 Å
O ×32 at 0.2286 0.9752 0.6150; neighbours 1 B at 1.37 Å, 1 Co at 1.89 Å, 2 Na at 2.29–2.43 Å
Volume 313.9 Å³ per formula unit, formation energy -1362 kcal/mol